# Relaxed crystal structures (computed, machine-learned potential, ±0.05 eV/atom)

### Ba3P14
Space group P2_1/c (No. 14), 34 atoms in the conventional cell
Cell: a = 6.490 Å, b = 12.935 Å, c = 11.796 Å, β = 123.10 °
Ba ×4 at 0.8330 0.3484 0.1241; neighbours 11 P at 3.25–3.78 Å, 3 Ba at 4.41–5.37 Å
Ba ×2 at 0.0000 0.5000 0.5000; neighbours 10 P at 3.25–3.68 Å, 4 Ba at 4.41–5.04 Å
P ×4 at 0.9496 0.1488 0.3544; neighbours 3 P at 2.17–2.29 Å, 2 Ba at 3.52–3.65 Å
P ×4 at 0.2867 0.5080 0.1853; neighbours 3 P at 2.16–2.26 Å, 2 Ba at 3.34–3.78 Å
P ×4 at 0.3798 0.3162 0.5445; neighbours 2 P at 2.15–2.20 Å, 2 Ba at 3.25–3.32 Å
P ×4 at 0.6971 0.4159 0.6405; neighbours 3 P at 2.15–2.29 Å, 2 Ba at 3.37–3.56 Å
P ×4 at 0.3663 0.2843 0.7236; neighbours 3 P at 2.19–2.20 Å, 2 Ba at 3.45–3.68 Å
P ×4 at 0.4031 0.4361 0.8176; neighbours 2 P at 2.16–2.20 Å, 3 Ba at 3.30–3.43 Å
P ×4 at 0.7383 0.2241 0.8606; neighbours 2 P at 2.17–2.19 Å, 3 Ba at 3.25–3.31 Å
Volume 414.8 Å³ per formula unit, formation energy -0.598 eV/atom

### Li2FePO5
Space group P4/nmm (No. 129), 18 atoms in the conventional cell, origin choice 2
Cell: a = 6.367 Å, c = 4.333 Å
Li ×4 at 0.5000 0.5000 0.5000; neighbours 6 O at 2.06–2.37 Å
Fe ×2 at 0.2500 0.2500 0.0777; neighbours 6 O at 1.78–2.56 Å
P ×2 at 0.2500 0.7500 0.0000; neighbours 4 O at 1.53 Å
O ×2 at 0.2500 0.2500 0.6679; neighbours 2 Fe at 1.78–2.56 Å, 4 Li at 2.37 Å
O ×8 at 0.2500 0.9439 0.2095; neighbours 1 P at 1.53 Å, 1 Fe at 2.03 Å, 2 Li at 2.06 Å
Volume 87.8 Å³ per formula unit, formation energy -2.358 eV/atom
Same arrangement of atoms: Li2TiSiO5

### Sr3Fe2RuO9
Space group P4/mmm (No. 123), 15 atoms in the conventional cell
Cell: a = 3.851 Å, c = 11.763 Å
Sr ×2 at 0.5000 0.5000 0.8209; neighbours 12 O at 2.64–2.85 Å
Sr ×1 at 0.5000 0.5000 0.5000; neighbours 12 O at 2.72–2.76 Å
Fe ×2 at 0.0000 0.0000 0.3381; neighbours 6 O at 1.90–2.05 Å
Ru ×1 at 0.0000 0.0000 0.0000; neighbours 6 O at 1.92 Å
O ×2 at 0.5000 0.0000 0.0000; neighbours 2 Ru at 1.93 Å, 4 Sr at 2.85 Å
O ×4 at 0.5000 0.0000 0.3323; neighbours 2 Fe at 1.93 Å, 4 Sr at 2.64–2.76 Å
O ×2 at 0.0000 0.0000 0.8364; neighbours 1 Ru at 1.92 Å, 1 Fe at 2.05 Å, 4 Sr at 2.73 Å
O ×1 at 0.0000 0.0000 0.5000; neighbours 2 Fe at 1.90 Å, 4 Sr at 2.72 Å
Volume 174.4 Å³ per formula unit, formation energy -2.182 eV/atom

### Ba5Ta4O15
Space group P-3m1 (No. 164), 24 atoms in the conventional cell
Cell: a = 5.769 Å, c = 11.774 Å
Ba ×2 at 0.3333 0.6667 0.7887; neighbours 12 O at 2.67–2.99 Å
Ba ×1 at 0.0000 0.0000 0.0000; neighbours 12 O at 2.81–2.88 Å
Ba ×2 at 0.6667 0.3333 0.5688; neighbours 12 O at 2.73–3.27 Å
Ta ×2 at 0.6667 0.3333 0.8958; neighbours 6 O at 1.94–2.07 Å
Ta ×2 at 0.0000 0.0000 0.6851; neighbours 6 O at 1.85–2.23 Å
O ×6 at 0.3287 0.1644 0.3867; neighbours 1 Ta at 1.85 Å, 4 Ba at 2.67–2.93 Å
O ×6 at 0.8316 0.6631 0.8089; neighbours 2 Ta at 1.94–2.23 Å, 4 Ba at 2.81–3.27 Å
O ×3 at 0.5000 0.5000 0.0000; neighbours 2 Ta at 2.07 Å, 4 Ba at 2.88–2.99 Å
Volume 339.4 Å³ per formula unit, formation energy -3.360 eV/atom
Same arrangement of atoms: Sr5Ta4O15, Eu5Ta4O15, Sr5Nb4O15

### Mg2PO8
Space group P1 (No. 1), 44 atoms in the conventional cell
Cell: a = 4.738 Å, b = 9.221 Å, c = 15.671 Å, α = 90.49 °, β = 90.72 °, γ = 95.42 °
Mg ×1 at 0.5054 0.3300 0.0347; neighbours 6 O at 1.89–2.50 Å
Mg ×1 at 0.9738 0.1542 0.5409; neighbours 5 O at 1.89–2.11 Å
Mg ×1 at 0.5299 0.7163 0.9610; neighbours 5 O at 1.89–2.41 Å
Mg ×1 at 0.9806 0.7844 0.4536; neighbours 4 O at 1.89–2.22 Å
Mg ×1 at 0.5100 0.4951 0.2114; neighbours 4 O at 1.87–2.10 Å
Mg ×1 at 0.9686 0.0109 0.7210; neighbours 4 O at 1.87–2.10 Å
Mg ×1 at 0.4635 0.4976 0.8003; neighbours 5 O at 1.87–2.25 Å
Mg ×1 at 0.0334 0.0108 0.3003; neighbours 5 O at 1.87–2.25 Å
P ×1 at 0.9811 0.2843 0.1627; neighbours 4 O at 1.51–1.57 Å
P ×1 at 0.5022 0.2176 0.6673; neighbours 4 O at 1.51–1.57 Å
P ×1 at 0.0173 0.7213 0.8418; neighbours 4 O at 1.51–1.57 Å
P ×1 at 0.4833 0.7866 0.3356; neighbours 4 O at 1.51–1.57 Å
O ×1 at 0.0092 0.1503 0.2156; neighbours 1 P at 1.51 Å, 1 Mg at 1.87 Å
O ×1 at 0.4827 0.3631 0.7107; neighbours 1 P at 1.51 Å, 1 Mg at 1.87 Å
O ×1 at 0.0356 0.8705 0.8021; neighbours 1 P at 1.51 Å, 1 Mg at 1.87 Å
O ×1 at 0.4534 0.6393 0.2921; neighbours 1 P at 1.51 Å, 1 Mg at 1.87 Å
O ×1 at 0.8529 0.4035 0.2132; neighbours 1 P at 1.53 Å, 1 Mg at 1.90 Å
O ×1 at 0.6350 0.1097 0.7251; neighbours 1 P at 1.52 Å, 1 Mg at 1.90 Å
O ×1 at 0.1413 0.6079 0.7874; neighbours 1 P at 1.51 Å, 1 Mg at 1.92 Å
O ×1 at 0.3589 0.9042 0.2848; neighbours 1 P at 1.51 Å, 1 Mg at 1.92 Å
O ×1 at 0.2849 0.3518 0.1377; neighbours 1 P at 1.57 Å, 2 Mg at 1.95–1.97 Å
O ×1 at 0.1949 0.1465 0.6462; neighbours 1 P at 1.57 Å, 2 Mg at 1.95–1.97 Å
O ×1 at 0.6977 0.6670 0.8554; neighbours 1 P at 1.57 Å, 2 Mg at 1.92–2.01 Å
O ×1 at 0.8060 0.8370 0.3494; neighbours 1 P at 1.57 Å, 2 Mg at 1.91–2.01 Å
O ×1 at 0.8238 0.2449 0.0789; neighbours 1 P at 1.53 Å, 1 Mg at 1.89 Å
O ×1 at 0.6494 0.2370 0.5813; neighbours 1 P at 1.53 Å, 1 Mg at 1.89 Å
O ×1 at 0.1468 0.7358 0.9330; neighbours 1 P at 1.55 Å, 1 Mg at 1.89 Å
O ×1 at 0.3645 0.7702 0.4270; neighbours 1 P at 1.55 Å, 1 Mg at 1.89 Å
O ×1 at 0.6149 0.5588 0.0400; neighbours 1 O at 1.34 Å, 2 Mg at 1.98–2.13 Å
O ×1 at 0.8974 0.9255 0.5447; neighbours 1 O at 1.33 Å, 2 Mg at 1.99–2.11 Å
O ×1 at 0.3454 0.3970 0.9173; neighbours 1 O at 1.36 Å, 2 Mg at 2.10–2.12 Å
O ×1 at 0.1424 0.0969 0.4237; neighbours 1 O at 1.36 Å, 2 Mg at 2.09–2.12 Å
O ×1 at 0.6126 0.3588 0.9058; neighbours 1 O at 1.36 Å, 2 Mg at 2.10–2.25 Å
O ×1 at 0.8773 0.1380 0.4105; neighbours 1 O at 1.36 Å, 2 Mg at 2.09–2.25 Å
O ×1 at 0.5469 0.6377 0.1072; neighbours 1 O at 1.34 Å, 2 Mg at 2.10–2.41 Å
O ×1 at 0.9035 0.8598 0.6198; neighbours 1 O at 1.33 Å, 1 Mg at 2.10 Å
O ×1 at 0.2713 0.0985 0.9710; neighbours 1 O at 1.20 Å, 1 Mg at 2.50 Å
O ×1 at 0.2694 0.4099 0.4476; neighbours 1 O at 1.20 Å
O ×1 at 0.7066 0.9165 0.0316; neighbours 1 O at 1.20 Å, 1 Mg at 2.23 Å
O ×1 at 0.8406 0.5815 0.5223; neighbours 1 O at 1.20 Å, 1 Mg at 2.22 Å
O ×1 at 0.4645 0.3813 0.4040; neighbours 1 O at 1.20 Å
O ×1 at 0.0701 0.1056 0.9241; neighbours 1 O at 1.20 Å
O ×1 at 0.6584 0.5660 0.5751; neighbours 1 O at 1.20 Å
O ×1 at 0.8923 0.9201 0.0848; neighbours 1 O at 1.20 Å
Volume 170.4 Å³ per formula unit, formation energy -1.836 eV/atom

### KCuH3
Space group I4/mcm (No. 140), 20 atoms in the conventional cell
Cell: a = 5.804 Å, c = 6.919 Å
K ×4 at 0.5000 0.5000 0.7500; neighbours 12 H at 2.73–2.90 Å
Cu ×4 at 0.5000 0.0000 0.0000; neighbours 4 H at 1.56–1.73 Å
H ×8 at 0.3097 0.8097 0.5000; neighbours 1 Cu at 1.56 Å, 4 K at 2.73 Å
H ×4 at 0.5000 0.0000 0.2500; neighbours 2 Cu at 1.73 Å, 4 K at 2.90 Å
Volume 58.3 Å³ per formula unit, formation energy 0.008 eV/atom

### SmSO4
Space group Pnma (No. 62), 24 atoms in the conventional cell
Cell: a = 8.374 Å, b = 5.297 Å, c = 6.856 Å
Sm ×4 at 0.6829 0.7500 0.6566; neighbours 12 O at 2.54–3.25 Å
S ×4 at 0.5644 0.7500 0.1856; neighbours 4 O at 1.46–1.48 Å
O ×4 at 0.9079 0.7500 0.4074; neighbours 1 S at 1.46 Å, 3 Sm at 2.54–3.25 Å
O ×4 at 0.6958 0.7500 0.0434; neighbours 1 S at 1.47 Å, 3 Sm at 2.65–2.94 Å
O ×8 at 0.5800 0.5238 0.3119; neighbours 1 S at 1.48 Å, 3 Sm at 2.64–2.79 Å
Volume 76.0 Å³ per formula unit, formation energy -2.472 eV/atom

### RbK2YF6
Space group Fm-3m (No. 225), 40 atoms in the conventional cell
Cell: a = 9.476 Å
K ×8 at 0.2500 0.2500 0.7500; neighbours 12 F at 3.36 Å
Rb ×4 at 0.0000 0.0000 0.5000; neighbours 6 F at 2.59 Å
Y ×4 at 0.5000 0.0000 0.5000; neighbours 6 F at 2.15 Å
F ×24 at 0.7264 0.0000 0.5000; neighbours 1 Y at 2.15 Å, 1 Rb at 2.59 Å, 4 K at 3.36 Å
Volume 212.7 Å³ per formula unit, formation energy -3.459 eV/atom
Same arrangement of atoms: Sr2GdNbO6, Ba2DyTaO6, Cs2NaYbCl6, Ba2LuMoO6